Crystal structure (calculated, machine-learned potential, ±3 kJ/mol per atom)

Tl4CaAl4O12
Space group P1 (No. 1), 21 atoms in the conventional cell
Cell: a = 5.649 Å, b = 5.833 Å, c = 8.781 Å, α = 83.35 °, β = 81.71 °, γ = 86.96 °
Ca ×1 at 0.3978 0.3246 0.6044; neighbours 5 O at 2.31–2.45 Å
Al ×1 at 0.4633 0.9166 0.0057; neighbours 5 O at 1.77–1.96 Å
Al ×1 at 0.5067 0.8372 0.3926; neighbours 4 O at 1.78–1.80 Å
Al ×1 at 0.9576 0.6688 0.0769; neighbours 4 O at 1.74–1.82 Å
Al ×1 at 0.9791 0.6228 0.4643; neighbours 5 O at 1.79–1.94 Å
Tl ×1 at 0.0101 0.1089 0.2899; neighbours 6 O at 2.17–2.35 Å
Tl ×1 at 0.4861 0.3956 0.2187; neighbours 5 O at 2.06–2.33 Å
Tl ×1 at 0.7856 0.3887 0.8481; neighbours 4 O at 2.08–2.42 Å
Tl ×1 at 0.0503 0.9308 0.7458; neighbours 4 O at 2.38–2.57 Å
O ×1 at 0.5285 0.1543 0.8300; neighbours 1 Al at 1.96 Å, 1 Tl at 2.08 Å, 1 Ca at 2.31 Å
O ×1 at 0.1495 0.3712 0.4065; neighbours 1 Al at 1.79 Å, 2 Tl at 2.18–2.33 Å, 1 Ca at 2.37 Å
O ×1 at 0.3319 0.1502 0.1168; neighbours 1 Al at 1.83 Å, 2 Tl at 2.06–2.20 Å
O ×1 at 0.8731 0.3695 0.0943; neighbours 1 Al at 1.82 Å, 3 Tl at 2.28–2.35 Å
O ×1 at 0.6190 0.1192 0.3964; neighbours 1 Al at 1.80 Å, 2 Tl at 2.27 Å, 1 Ca at 2.45 Å
O ×1 at 0.0356 0.5488 0.6780; neighbours 1 Al at 1.94 Å, 2 Tl at 2.08–2.38 Å, 1 Ca at 2.42 Å
O ×1 at 0.9360 0.7570 0.2614; neighbours 2 Al at 1.74–1.90 Å, 1 Tl at 2.17 Å
O ×1 at 0.2308 0.7482 0.9678; neighbours 2 Al at 1.75–1.77 Å, 1 Tl at 2.44 Å
O ×1 at 0.1946 0.8506 0.4647; neighbours 2 Al at 1.79–1.85 Å, 2 Tl at 2.34–2.57 Å
O ×1 at 0.7484 0.7633 0.9443; neighbours 2 Al at 1.80–1.84 Å, 2 Tl at 2.41 Å
O ×1 at 0.6533 0.6226 0.5109; neighbours 2 Al at 1.78–1.83 Å, 1 Ca at 2.32 Å
O ×1 at 0.4877 0.7509 0.2074; neighbours 2 Al at 1.78–1.94 Å, 1 Tl at 2.06 Å
Volume 284.2 Å³ per formula unit, formation energy -4353 kJ/mol